# Relaxed crystal structures (computed, ±0.05 eV/atom)

### MnCoSb
Space group F-43m (No. 216), 12 atoms in the conventional cell
Cell: a = 5.848 Å
Mn ×4 at 0.2500 0.7500 0.2500; neighbours 4 Co at 2.53 Å, 6 Sb at 2.92 Å
Co ×4 at 0.0000 0.0000 0.5000; neighbours 4 Sb at 2.53 Å, 4 Mn at 2.53 Å
Sb ×4 at 0.2500 0.7500 0.7500; neighbours 4 Co at 2.53 Å, 6 Mn at 2.92 Å
Volume 50.0 Å³ per formula unit, formation energy −0.199 eV/atom

### MgTi3O6
Space group Cm (No. 8), 20 atoms in the conventional cell
Cell: a = 13.820 Å, b = 2.928 Å, c = 5.135 Å, β = 94.46 °
Mg ×2 at 0.7972 0.0000 0.9479; neighbours 6 O at 1.95–2.23 Å
Ti ×2 at 0.6444 0.0000 0.5275; neighbours 6 O at 1.91–2.13 Å
Ti ×2 at 0.8461 0.5000 0.4579; neighbours 6 O at 1.95–2.09 Å
Ti ×2 at 0.5043 0.5000 0.9976; neighbours 6 O at 1.90–2.15 Å
O ×2 at 0.5747 0.0000 0.8344; neighbours 3 Ti at 1.91–1.98 Å
O ×2 at 0.7369 0.5000 0.7171; neighbours 2 Mg at 2.02 Å, 3 Ti at 2.09–2.13 Å
O ×2 at 0.9032 0.0000 0.6795; neighbours 3 Ti at 1.98–2.07 Å, 1 Mg at 2.09 Å
O ×2 at 0.5748 0.5000 0.3307; neighbours 3 Ti at 1.90–1.99 Å
O ×2 at 0.7567 0.0000 0.3023; neighbours 1 Mg at 1.95 Å, 3 Ti at 2.01–2.04 Å
O ×2 at 0.9048 0.5000 0.1250; neighbours 3 Ti at 1.95–2.15 Å, 2 Mg at 2.23 Å
Volume 103.6 Å³ per formula unit, formation energy −3.140 eV/atom